# Crystal structures (computed, machine-learned potential, ±5 kJ/mol per atom)

LiPdZn2
Space group Fm-3m (No. 225), 16 atoms in the conventional cell
Cell: a = 6.042 Å
Li ×4 at 0.5000 0.5000 0.5000; neighbours 8 Zn at 2.62 Å, 6 Pd at 3.02 Å
Zn ×8 at 0.7500 0.7500 0.7500; neighbours 4 Li at 2.62 Å, 4 Pd at 2.62 Å, 6 Zn at 3.02 Å
Pd ×4 at 0.0000 0.0000 0.0000; neighbours 8 Zn at 2.62 Å, 6 Li at 3.02 Å
Volume 55.1 Å³ per formula unit, formation energy -179 kJ/mol
Same arrangement of atoms: ScRh2Cd, YAgAu2, HfTaTc2, TiTaFe2

LiPd2Zn
Space group Fm-3m (No. 225), 16 atoms in the conventional cell
Cell: a = 5.959 Å
Li ×4 at 0.5000 0.5000 0.5000; neighbours 8 Pd at 2.58 Å, 6 Zn at 2.98 Å
Zn ×4 at 0.5000 0.5000 0.0000; neighbours 8 Pd at 2.58 Å, 6 Li at 2.98 Å
Pd ×8 at 0.7500 0.2500 0.7500; neighbours 4 Li at 2.58 Å, 4 Zn at 2.58 Å, 6 Pd at 2.98 Å
Volume 52.9 Å³ per formula unit, formation energy -229 kJ/mol
Same arrangement of atoms: CsRb2Sb, Sc2TcRu, MnCu2Al, MgRh2In

LiZrPd2
Space group Fm-3m (No. 225), 16 atoms in the conventional cell
Cell: a = 6.347 Å
Li ×4 at 0.0000 0.0000 0.0000; neighbours 8 Pd at 2.75 Å, 6 Zr at 3.17 Å
Zr ×4 at 0.5000 0.0000 0.0000; neighbours 8 Pd at 2.75 Å, 6 Li at 3.17 Å
Pd ×8 at 0.7500 0.7500 0.7500; neighbours 4 Zr at 2.75 Å, 4 Li at 2.75 Å, 6 Pd at 3.17 Å
Volume 63.9 Å³ per formula unit, formation energy -213 kJ/mol
Same arrangement of atoms: Sc2OsRh, TiVMn2, LiIr2Si, YAu2Ga

LiPm3
Space group Pm-3m (No. 221), 4 atoms in the conventional cell
Cell: a = 4.916 Å
Li ×1 at 0.0000 0.0000 0.0000; neighbours 12 Pm at 3.48 Å
Pm ×3 at 0.5000 0.5000 0.0000; neighbours 14 Pm at 3.48–4.92 Å, 4 Li at 3.48 Å
Volume 118.8 Å³ per formula unit, formation energy 74 kJ/mol
Same arrangement of atoms: Hf3Ag, Y3Ga, Sm3Pd, MgNp3